Polymorphs of K2TaNbO6 (computed, machine-learned potential, ±6 kJ/mol)

A) Fm-3m, 125.7 Å³ per formula unit, energy above the lowest 0.6 kJ/mol; a = 7.952 Å
   K (0.250, 0.750, 0.750): 12 O at 2.81 Å
   Ta (0.500, 0.000, 0.000): 6 O at 1.99 Å
   Nb (0.000, 0.000, 0.000): 6 O at 1.99 Å
   O (0.250, 0.000, 0.000): 1 Nb at 1.99 Å, 1 Ta at 1.99 Å, 4 K at 2.81 Å

B) P4/mmm, 125.7 Å³ per formula unit, energy above the lowest 0.0 kJ/mol; a = 3.976 Å, c = 7.953 Å
   K (0.500, 0.500, 0.251): 12 O at 2.81 Å
   Ta (0.000, 0.000, 0.000): 6 O at 1.99 Å
   Nb (0.000, 0.000, 0.500): 6 O at 1.99 Å
   O (0.000, 0.000, 0.250): 1 Nb at 1.99 Å, 1 Ta at 1.99 Å, 4 K at 2.81 Å
   O (0.000, 0.500, 0.000): 2 Ta at 1.99 Å, 4 K at 2.82 Å
   O (0.000, 0.500, 0.500): 2 Nb at 1.99 Å, 4 K at 2.81 Å